## Relaxed crystal structures (calculated, ±1.2 kcal/mol per atom)

FeTh6Br15
Space group Im-3m (No. 229), 44 atoms in the conventional cell
Cell: a = 11.458 Å
Th ×12 at 0.5000 0.7405 0.5000; neighbours 5 Br at 2.92–2.97 Å
Fe ×2 at 0.5000 0.5000 0.5000
Br ×24 at 0.5000 0.7543 0.2457; neighbours 2 Th at 2.92 Å
Br ×6 at 0.0000 0.0000 0.5000; neighbours 2 Th at 2.97 Å
Volume 752.0 Å³ per formula unit, formation energy -873 kcal/mol

SmTaO4
Space group P2/c (No. 13), 12 atoms in the conventional cell
Cell: a = 5.176 Å, b = 5.513 Å, c = 5.366 Å, β = 96.76 °
Sm ×2 at 0.5000 0.2354 0.2500; neighbours 8 O at 2.33–2.54 Å
Ta ×2 at 0.0000 0.3098 0.7500; neighbours 6 O at 1.87–2.20 Å
O ×4 at 0.2281 0.4383 0.5079; neighbours 2 Ta at 1.99–2.20 Å, 2 Sm at 2.37–2.54 Å
O ×4 at 0.7542 0.9119 0.1058; neighbours 1 Ta at 1.87 Å, 2 Sm at 2.33–2.40 Å
Volume 76.0 Å³ per formula unit, formation energy -489 kcal/mol

EuLu2Se4
Space group Pnma (No. 62), 28 atoms in the conventional cell
Cell: a = 12.326 Å, b = 4.031 Å, c = 14.604 Å
Eu ×4 at 0.7397 0.7500 0.8335; neighbours 8 Se at 3.14–3.38 Å
Lu ×4 at 0.0606 0.7500 0.8893; neighbours 6 Se at 2.76–2.82 Å
Lu ×4 at 0.4162 0.2500 0.9029; neighbours 6 Se at 2.74–2.82 Å
Se ×4 at 0.9718 0.7500 0.7156; neighbours 3 Lu at 2.74–2.76 Å, 2 Eu at 3.34–3.38 Å
Se ×4 at 0.2955 0.7500 0.3306; neighbours 3 Lu at 2.82 Å, 2 Eu at 3.16 Å
Se ×4 at 0.6288 0.2500 0.9689; neighbours 3 Lu at 2.79 Å, 2 Eu at 3.14 Å
Se ×4 at 0.4078 0.2500 0.5767; neighbours 3 Lu at 2.76–2.80 Å, 2 Eu at 3.17 Å
Volume 181.4 Å³ per formula unit, formation energy -359 kcal/mol

Sc2Pd2In
Space group P4_2/mnm (No. 136), 20 atoms in the conventional cell
Cell: a = 7.452 Å, c = 6.695 Å
Sc ×4 at 0.6617 0.6617 0.0000; neighbours 6 Pd at 2.70–2.82 Å, 4 In at 3.26 Å, 7 Sc at 3.35–4.03 Å
Sc ×4 at 0.1775 0.8225 0.0000; neighbours 6 Pd at 2.70–2.80 Å, 4 In at 3.21 Å, 7 Sc at 3.35–4.03 Å
In ×4 at 0.0000 0.5000 0.2500; neighbours 4 Pd at 2.92 Å, 8 Sc at 3.21–3.26 Å, 2 In at 3.35 Å
Pd ×8 at 0.8699 0.8699 0.2347; neighbours 6 Sc at 2.70–2.82 Å, 2 Pd at 2.74–3.14 Å, 2 In at 2.92 Å
Volume 93.0 Å³ per formula unit, formation energy -101 kcal/mol


ZrTiAu
Space group Amm2 (No. 38), 24 atoms in the conventional cell
Cell: a = 8.698 Å, b = 5.500 Å, c = 9.351 Å
Zr ×4 at 0.8110 0.5000 0.1760; neighbours 7 Au at 3.03–3.32 Å, 5 Ti at 3.04–3.21 Å, 4 Zr at 3.29–3.33 Å
Zr ×4 at 0.6874 0.5000 0.8392; neighbours 5 Au at 3.09–3.20 Å, 7 Ti at 3.13–3.21 Å, 4 Zr at 3.26–3.33 Å
Ti ×2 at 0.0000 0.5000 0.6561; neighbours 6 Au at 2.63–2.76 Å, 6 Zr at 3.21 Å
Ti ×4 at 0.5000 0.7409 0.0874; neighbours 4 Ti at 2.58–2.85 Å, 2 Au at 2.68 Å, 6 Zr at 3.12–3.20 Å
Ti ×2 at 0.5000 0.5000 0.3245; neighbours 4 Ti at 2.58–2.84 Å, 2 Au at 2.72 Å, 6 Zr at 3.04–3.20 Å
Au ×4 at 0.7449 0.5000 0.5049; neighbours 4 Ti at 2.63–2.72 Å, 2 Au at 2.80 Å, 6 Zr at 3.13–3.23 Å
Au ×4 at 0.0000 0.2569 0.9022; neighbours 2 Ti at 2.66–2.76 Å, 4 Au at 2.67–2.83 Å, 6 Zr at 3.03–3.32 Å
Volume 55.9 Å³ per formula unit, formation energy -23 kcal/mol

---

VO2F
Space group P2_1/c (No. 14), 32 atoms in the conventional cell
Cell: a = 5.412 Å, b = 10.577 Å, c = 8.956 Å, β = 124.88 °
V ×4 at 0.8869 0.6463 0.2747; neighbours 4 O at 1.60–2.44 Å, 2 F at 1.88–2.02 Å
V ×4 at 0.3932 0.8789 0.2555; neighbours 4 O at 1.61–2.22 Å, 2 F at 1.89–2.09 Å
O ×4 at 0.9272 0.3684 0.5001; neighbours 2 V at 1.67–1.93 Å
O ×4 at 0.5062 0.0174 0.2471; neighbours 2 V at 1.61–2.44 Å
O ×4 at 0.8830 0.2200 0.2530; neighbours 2 V at 1.60–2.22 Å
O ×4 at 0.6351 0.7800 0.2566; neighbours 2 V at 1.67–1.91 Å
F ×4 at 0.5548 0.8639 0.5054; neighbours 2 V at 1.89–2.02 Å
F ×4 at 0.9351 0.4756 0.2359; neighbours 2 V at 1.88–2.09 Å
Volume 52.6 Å³ per formula unit, formation energy -226 kcal/mol

---

LiMnSiO4
Space group Pnma (No. 62), 28 atoms in the conventional cell
Cell: a = 9.915 Å, b = 6.149 Å, c = 4.720 Å
Li ×4 at 0.2808 0.7500 0.5505; neighbours 6 O at 2.06–2.37 Å
Mn ×4 at 0.5000 0.0000 0.0000; neighbours 6 O at 1.92–2.16 Å
Si ×4 at 0.4068 0.2500 0.5941; neighbours 4 O at 1.59–1.70 Å
O ×4 at 0.5589 0.2500 0.7594; neighbours 1 Si at 1.70 Å, 2 Mn at 2.00 Å, 1 Li at 2.16 Å
O ×4 at 0.0922 0.7500 0.7575; neighbours 1 Si at 1.59 Å, 1 Li at 2.11 Å, 2 Mn at 2.16 Å
O ×8 at 0.3504 0.0288 0.7448; neighbours 1 Si at 1.63 Å, 1 Mn at 1.92 Å, 2 Li at 2.06–2.37 Å
Volume 71.9 Å³ per formula unit, formation energy -413 kcal/mol

---

Nd20Mn19O60
Space group P-1 (No. 2), 99 atoms in the conventional cell
Cell: a = 9.249 Å, b = 10.857 Å, c = 12.784 Å, α = 74.25 °, β = 75.76 °, γ = 73.86 °
Nd ×2 at 0.4586 0.2908 0.8168; neighbours 9 O at 2.35–3.15 Å
Nd ×2 at 0.7739 0.9774 0.7260; neighbours 9 O at 2.34–3.08 Å
Nd ×2 at 0.8582 0.8918 0.0201; neighbours 9 O at 2.33–3.14 Å
Nd ×2 at 0.4305 0.8190 0.8752; neighbours 9 O at 2.33–3.21 Å
Nd ×2 at 0.1694 0.5823 0.9236; neighbours 9 O at 2.34–3.16 Å
Nd ×2 at 0.2588 0.4906 0.2218; neighbours 9 O at 2.33–3.17 Å
Nd ×2 at 0.6615 0.0949 0.4186; neighbours 9 O at 2.32–3.09 Å
Nd ×2 at 0.9751 0.7631 0.3337; neighbours 9 O at 2.37–2.84 Å
Nd ×2 at 0.0512 0.6810 0.6130; neighbours 9 O at 2.33–3.20 Å
Nd ×2 at 0.6436 0.6082 0.4796; neighbours 9 O at 2.30–3.33 Å
Mn ×2 at 0.0989 0.4000 0.8025; neighbours 6 O at 1.86–2.22 Å
Mn ×2 at 0.3999 0.1000 0.6950; neighbours 6 O at 1.91–2.24 Å
Mn ×1 at 0.5000 0.0000 0.0000; neighbours 6 O at 1.92–2.17 Å
Mn ×2 at 0.7993 0.6997 0.9010; neighbours 6 O at 1.90–2.21 Å
Mn ×2 at 0.0993 0.9030 0.7985; neighbours 6 O at 1.90–2.22 Å
Mn ×1 at 0.5000 0.5000 0.0000; neighbours 6 O at 1.91–2.20 Å
Mn ×2 at 0.3049 0.1955 0.4014; neighbours 6 O at 1.84–2.05 Å
Mn ×2 at 0.8007 0.1994 0.8995; neighbours 6 O at 1.90–2.18 Å
Mn ×2 at 0.3031 0.7043 0.4015; neighbours 6 O at 1.86–2.24 Å
Mn ×2 at 0.6021 0.4003 0.3009; neighbours 6 O at 1.89–2.20 Å
Mn ×1 at 0.0000 0.0000 0.5000; neighbours 6 O at 1.91–2.10 Å
O ×2 at 0.2767 0.2713 0.7026; neighbours 2 Mn at 1.91–2.22 Å, 3 Nd at 2.39–2.62 Å
O ×2 at 0.7459 0.2966 0.7616; neighbours 2 Mn at 1.90–2.24 Å, 3 Nd at 2.36–2.59 Å
O ×2 at 0.9920 0.2578 0.8584; neighbours 2 Mn at 1.94 Å, 3 Nd at 2.33–3.17 Å
O ×2 at 0.6737 0.8708 0.9065; neighbours 2 Mn at 1.91–2.17 Å, 3 Nd at 2.37–2.61 Å
O ×2 at 0.9194 0.0351 0.8249; neighbours 2 Mn at 1.90–2.15 Å, 3 Nd at 2.35–2.77 Å
O ×2 at 0.8013 0.7403 0.7217; neighbours 2 Mn at 1.93–2.21 Å, 3 Nd at 2.40–2.59 Å
O ×2 at 0.2161 0.0361 0.7176; neighbours 2 Mn at 1.94–1.96 Å, 3 Nd at 2.41–3.21 Å
O ×2 at 0.9795 0.7707 0.8772; neighbours 2 Mn at 1.95 Å, 3 Nd at 2.34–3.08 Å
O ×2 at 0.3937 0.0591 0.8773; neighbours 2 Mn at 1.92–2.24 Å, 3 Nd at 2.37–2.62 Å
O ×2 at 0.1481 0.8976 0.9594; neighbours 2 Mn at 1.92–2.20 Å, 3 Nd at 2.35–2.62 Å
O ×2 at 0.2789 0.7670 0.7765; neighbours 2 Mn at 1.91–2.20 Å, 3 Nd at 2.36–2.59 Å
O ×2 at 0.2069 0.5416 0.7416; neighbours 2 Mn at 1.94 Å, 3 Nd at 2.38–3.15 Å
O ×2 at 0.3917 0.8588 0.0584; neighbours 2 Mn at 1.94 Å, 3 Nd at 2.35–3.14 Å
O ×2 at 0.3201 0.6350 0.0234; neighbours 2 Mn at 1.91–2.18 Å, 3 Nd at 2.37–2.61 Å
O ×2 at 0.0751 0.4711 0.1037; neighbours 2 Mn at 1.90–2.17 Å, 3 Nd at 2.37–2.62 Å
O ×2 at 0.2092 0.3372 0.9224; neighbours 2 Mn at 1.92–2.17 Å, 3 Nd at 2.36–2.60 Å
O ×2 at 0.4511 0.5026 0.8393; neighbours 2 Mn at 1.92–2.20 Å, 3 Nd at 2.37–2.62 Å
O ×2 at 0.6186 0.6307 0.9216; neighbours 2 Mn at 1.94 Å, 3 Nd at 2.33–3.16 Å
O ×2 at 0.4719 0.0790 0.3096; neighbours 2 Mn at 1.98–2.05 Å, 3 Nd at 2.39–2.68 Å
O ×2 at 0.9486 0.1023 0.3619; neighbours 2 Mn at 1.91–2.22 Å, 3 Nd at 2.46–2.59 Å
O ×2 at 0.2012 0.0572 0.4543; neighbours 2 Mn at 1.89–2.02 Å, 3 Nd at 2.32–3.20 Å
O ×2 at 0.1160 0.8418 0.4240; neighbours 2 Mn at 1.96–2.10 Å, 3 Nd at 2.38–2.61 Å
O ×2 at 0.8444 0.6980 0.5170; neighbours 1 Mn at 1.84 Å, 3 Nd at 2.37–2.51 Å
O ×2 at 0.0062 0.5392 0.3152; neighbours 1 Mn at 1.86 Å, 3 Nd at 2.33–2.47 Å
O ×2 at 0.4182 0.8371 0.3214; neighbours 2 Mn at 1.93 Å, 3 Nd at 2.34–3.33 Å
O ×2 at 0.1829 0.5822 0.4653; neighbours 1 Mn at 1.86 Å, 3 Nd at 2.30–2.84 Å
O ×2 at 0.5869 0.8657 0.4801; neighbours 2 Mn at 1.89–2.15 Å, 3 Nd at 2.33–2.70 Å
O ×2 at 0.3493 0.6948 0.5595; neighbours 2 Mn at 1.89–2.14 Å, 3 Nd at 2.35–2.71 Å
O ×2 at 0.4840 0.5674 0.3750; neighbours 2 Mn at 1.93–2.17 Å, 3 Nd at 2.41–2.59 Å
O ×2 at 0.4122 0.3374 0.3418; neighbours 2 Mn at 1.94–1.96 Å, 3 Nd at 2.35–3.09 Å
Volume 1166.5 Å³ per formula unit, formation energy -6838 kcal/mol